# Relaxed crystal structures (calculated, ±3 kJ/mol per atom)

### RbMgPO4
Space group Pna2_1 (No. 33), 84 atoms in the conventional cell
Cell: a = 26.524 Å, b = 9.238 Å, c = 5.286 Å
Rb ×4 at 0.5008 0.2064 0.2569; neighbours 11 O at 2.77–3.74 Å
Rb ×4 at 0.6645 0.3107 0.2468; neighbours 9 O at 2.88–3.65 Å
Rb ×4 at 0.6745 0.6934 0.7128; neighbours 9 O at 2.76–3.66 Å
Mg ×4 at 0.6008 0.9155 0.2283; neighbours 4 O at 1.91–1.92 Å
Mg ×4 at 0.7819 0.6005 0.2459; neighbours 4 O at 1.90–1.94 Å
Mg ×4 at 0.5519 0.4450 0.7744; neighbours 5 O at 1.92–2.20 Å
P ×4 at 0.5924 0.1067 0.7423; neighbours 4 O at 1.53 Å
P ×4 at 0.7735 0.4147 0.7357; neighbours 4 O at 1.53 Å
P ×4 at 0.5693 0.5776 0.2274; neighbours 4 O at 1.53–1.56 Å
O ×4 at 0.5607 0.2392 0.8098; neighbours 1 P at 1.53 Å, 1 Mg at 1.92 Å, 3 Rb at 2.86–3.65 Å
O ×4 at 0.7432 0.2880 0.8428; neighbours 1 P at 1.53 Å, 1 Mg at 1.92 Å, 2 Rb at 2.99–3.06 Å
O ×4 at 0.5655 0.7377 0.2965; neighbours 1 P at 1.53 Å, 1 Mg at 1.92 Å, 3 Rb at 3.05–3.66 Å
O ×4 at 0.6481 0.1388 0.7917; neighbours 1 P at 1.53 Å, 1 Mg at 1.90 Å, 2 Rb at 2.91–3.32 Å
O ×4 at 0.8290 0.3700 0.7308; neighbours 1 P at 1.53 Å, 1 Mg at 1.91 Å, 2 Rb at 3.03–3.19 Å
O ×4 at 0.5175 0.5221 0.1272; neighbours 1 P at 1.56 Å, 2 Mg at 2.02–2.20 Å, 2 Rb at 3.03–3.22 Å
O ×4 at 0.5755 0.9787 0.9068; neighbours 1 P at 1.53 Å, 1 Mg at 1.92 Å, 2 Rb at 2.77–3.43 Å
O ×4 at 0.7658 0.5494 0.9024; neighbours 1 P at 1.54 Å, 1 Mg at 1.92 Å, 2 Rb at 2.94–3.15 Å
O ×4 at 0.5869 0.4917 0.4578; neighbours 1 P at 1.53 Å, 1 Mg at 1.96 Å, 3 Rb at 2.88–3.64 Å
O ×4 at 0.5847 0.0680 0.4625; neighbours 1 P at 1.54 Å, 1 Mg at 1.92 Å, 3 Rb at 2.79–3.74 Å
O ×4 at 0.7553 0.4509 0.4663; neighbours 1 P at 1.54 Å, 1 Mg at 1.94 Å, 3 Rb at 2.97–3.36 Å
O ×4 at 0.6041 0.5484 0.0007; neighbours 1 P at 1.54 Å, 1 Mg at 2.06 Å, 2 Rb at 2.76–3.01 Å
Volume 107.9 Å³ per formula unit, formation energy -1927 kJ/mol

### MgTaPS2O12
Space group Cc (No. 9), 204 atoms in the conventional cell
Cell: a = 14.874 Å, b = 8.608 Å, c = 21.997 Å, β = 90.75 °
Mg ×4 at 0.9946 0.0054 0.6420; neighbours 6 O at 1.94–2.11 Å
Mg ×4 at 0.8291 0.4999 0.3089; neighbours 6 O at 1.94–2.07 Å
Mg ×4 at 0.1649 0.5001 0.9759; neighbours 6 O at 1.94–2.09 Å
Ta ×4 at 0.4964 0.5016 0.3561; neighbours 6 O at 1.86–2.09 Å
Ta ×4 at 0.8385 0.5102 0.0233; neighbours 6 O at 1.87–2.06 Å
Ta ×4 at 0.1694 0.4944 0.6900; neighbours 6 O at 1.91–2.02 Å
P ×4 at 0.8575 0.1508 0.7434; neighbours 4 O at 1.47–1.62 Å
P ×4 at 0.8279 0.2175 0.4127; neighbours 4 O at 1.47–1.60 Å
P ×4 at 0.0282 0.6516 0.0775; neighbours 4 O at 1.47–1.61 Å
S ×4 at 0.0025 0.7179 0.7498; neighbours 4 O at 1.42–1.51 Å
S ×4 at 0.1408 0.1445 0.7525; neighbours 4 O at 1.42–1.52 Å
S ×4 at 0.9735 0.6492 0.4189; neighbours 4 O at 1.42–1.51 Å
S ×4 at 0.6898 0.6427 0.4131; neighbours 4 O at 1.43–1.51 Å
S ×4 at 0.1674 0.2202 0.0841; neighbours 4 O at 1.42–1.51 Å
S ×4 at 0.3086 0.6527 0.0847; neighbours 4 O at 1.43–1.51 Å
O ×4 at 0.9753 0.8114 0.6993; neighbours 1 S at 1.43 Å, 1 Mg at 2.11 Å
O ×4 at 0.5868 0.5800 0.7049; neighbours 1 S at 1.42 Å, 1 Mg at 2.04 Å
O ×4 at 0.9027 0.1174 0.6857; neighbours 1 P at 1.47 Å, 1 Mg at 1.94 Å
O ×4 at 0.0324 0.1815 0.3023; neighbours 1 S at 1.51 Å, 1 Ta at 2.02 Å
O ×4 at 0.4119 0.4337 0.2983; neighbours 1 P at 1.62 Å, 1 Ta at 1.87 Å
O ×4 at 0.0960 0.8747 0.3124; neighbours 1 S at 1.49 Å, 1 Ta at 2.09 Å
O ×4 at 0.8084 0.3157 0.3595; neighbours 1 P at 1.47 Å, 1 Mg at 1.96 Å
O ×4 at 0.9218 0.5830 0.3705; neighbours 1 S at 1.42 Å, 1 Mg at 2.05 Å
O ×4 at 0.7330 0.6141 0.3566; neighbours 1 S at 1.43 Å, 1 Mg at 2.04 Å
O ×4 at 0.8565 0.6752 0.9691; neighbours 1 P at 1.60 Å, 1 Ta at 1.88 Å
O ×4 at 0.7384 0.4357 0.9648; neighbours 1 S at 1.50 Å, 1 Ta at 2.06 Å
O ×4 at 0.9244 0.3694 0.9780; neighbours 1 S at 1.51 Å, 1 Ta at 2.03 Å
O ×4 at 0.1435 0.3052 0.0306; neighbours 1 S at 1.43 Å, 1 Mg at 2.09 Å
O ×4 at 0.2611 0.5718 0.0377; neighbours 1 S at 1.43 Å, 1 Mg at 2.06 Å
O ×4 at 0.0727 0.6081 0.0207; neighbours 1 P at 1.47 Å, 1 Mg at 1.94 Å
O ×4 at 0.1993 0.6730 0.6340; neighbours 1 S at 1.50 Å, 1 Ta at 2.02 Å
O ×4 at 0.0772 0.4298 0.6338; neighbours 1 P at 1.59 Å, 1 Ta at 1.92 Å
O ×4 at 0.2602 0.3673 0.6442; neighbours 1 S at 1.51 Å, 1 Ta at 2.02 Å
O ×4 at 0.0986 0.8792 0.6061; neighbours 1 S at 1.42 Å, 1 Mg at 2.06 Å
O ×4 at 0.0160 0.1813 0.5888; neighbours 1 P at 1.47 Å, 1 Mg at 1.94 Å
O ×4 at 0.9010 0.8913 0.5905; neighbours 1 S at 1.43 Å, 1 Mg at 2.04 Å
O ×4 at 0.9192 0.1266 0.4006; neighbours 1 P at 1.59 Å, 1 Ta at 1.86 Å
O ×4 at 0.9768 0.8239 0.4111; neighbours 1 S at 1.51 Å, 1 Ta at 1.97 Å
O ×4 at 0.5988 0.5655 0.4118; neighbours 1 S at 1.51 Å, 1 Ta at 2.02 Å
O ×4 at 0.9375 0.3928 0.2687; neighbours 1 S at 1.42 Å, 1 Mg at 2.07 Å
O ×4 at 0.8440 0.6853 0.2598; neighbours 1 P at 1.47 Å, 1 Mg at 1.94 Å
O ×4 at 0.7310 0.4121 0.2531; neighbours 1 S at 1.43 Å, 1 Mg at 2.04 Å
O ×4 at 0.7499 0.6236 0.0717; neighbours 1 S at 1.51 Å, 1 Ta at 1.96 Å
O ×4 at 0.8043 0.3247 0.0740; neighbours 1 S at 1.50 Å, 1 Ta at 2.02 Å
O ×4 at 0.9320 0.5665 0.0765; neighbours 1 P at 1.61 Å, 1 Ta at 1.87 Å
O ×4 at 0.2598 0.3948 0.9322; neighbours 1 P at 1.47 Å, 1 Mg at 1.94 Å
O ×4 at 0.1795 0.6954 0.9253; neighbours 1 S at 1.43 Å, 1 Mg at 2.03 Å
O ×4 at 0.0636 0.4066 0.9229; neighbours 1 S at 1.43 Å, 1 Mg at 2.06 Å
O ×4 at 0.0878 0.6316 0.7344; neighbours 1 S at 1.51 Å, 1 Ta at 1.96 Å
O ×4 at 0.1444 0.3203 0.7445; neighbours 1 S at 1.52 Å, 1 Ta at 1.96 Å
O ×4 at 0.2649 0.5610 0.7427; neighbours 1 P at 1.58 Å, 1 Ta at 1.91 Å
Volume 234.7 Å³ per formula unit, formation energy -3701 kJ/mol

### MgTi3P2S4O24
Space group P1 (No. 1), 102 atoms in the conventional cell
Cell: a = 8.340 Å, b = 8.346 Å, c = 21.918 Å, α = 89.98 °, β = 89.93 °, γ = 60.08 °
Mg: neighbours 6 O at 1.95–2.08 Å
Ti: neighbours 6 O at 1.80–2.07 Å
P: neighbours 4 O at 1.47–1.57 Å
S: neighbours 4 O at 1.43–1.53 Å
O: neighbours 0 to 1 S at 1.43–1.53 Å, 0 to 1 Mg at 1.95–2.08 Å, 0 to 1 Ti at 1.80–2.07 Å, 0 to 1 P at 1.47–1.57 Å
Volume 440.8 Å³ per formula unit, formation energy -7573 kJ/mol

### MgSb2P2O10
Space group P1 (No. 1), 15 atoms in the conventional cell
Cell: a = 5.346 Å, b = 5.383 Å, c = 7.911 Å, α = 108.16 °, β = 105.27 °, γ = 93.38 °
Mg ×1 at 0.6070 0.2521 0.2949; neighbours 5 O at 1.94–2.17 Å
Sb ×1 at 0.0095 0.9874 0.5006; neighbours 6 O at 1.86–2.16 Å
Sb ×1 at 0.9560 0.9665 0.9437; neighbours 3 O at 1.94–2.05 Å
P ×1 at 0.4053 0.6889 0.2764; neighbours 4 O at 1.50–1.59 Å
P ×1 at 0.5945 0.3350 0.7300; neighbours 4 O at 1.51–1.56 Å
O ×1 at 0.3203 0.4027 0.1516; neighbours 1 P at 1.51 Å, 1 Mg at 2.02 Å
O ×1 at 0.6991 0.6798 0.3845; neighbours 1 P at 1.59 Å, 1 Sb at 2.07 Å, 1 Mg at 2.17 Å
O ×1 at 0.6814 0.6300 0.8278; neighbours 1 P at 1.51 Å, 1 Sb at 2.05 Å
O ×1 at 0.2967 0.2956 0.6454; neighbours 1 P at 1.53 Å, 1 Sb at 2.00 Å
O ×1 at 0.0620 0.9019 0.7192; neighbours 2 Sb at 1.88–1.94 Å
O ×1 at 0.9279 0.1011 0.2963; neighbours 1 Sb at 1.86 Å, 1 Mg at 1.94 Å
O ×1 at 0.2557 0.7499 0.4251; neighbours 1 P at 1.55 Å, 1 Sb at 1.96 Å
O ×1 at 0.3937 0.8934 0.1839; neighbours 1 P at 1.50 Å, 1 Mg at 1.99 Å
O ×1 at 0.7182 0.2313 0.5685; neighbours 1 P at 1.56 Å, 1 Mg at 2.13 Å, 1 Sb at 2.16 Å
O ×1 at 0.6726 0.1846 0.8670; neighbours 1 P at 1.53 Å, 1 Sb at 2.05 Å
Volume 206.2 Å³ per formula unit, formation energy -3127 kJ/mol

### MgSb2P2O9
Space group P2_12_12_1 (No. 19), 56 atoms in the conventional cell
Cell: a = 6.430 Å, b = 6.930 Å, c = 18.060 Å
Mg ×4 at 0.9110 0.5540 0.5354; neighbours 6 O at 2.00–2.48 Å
Sb ×4 at 0.5651 0.4803 0.6735; neighbours 4 O at 1.99–2.20 Å
Sb ×4 at 0.0351 0.6754 0.8540; neighbours 3 O at 1.96–2.01 Å
P ×4 at 0.5056 0.9433 0.6537; neighbours 4 O at 1.49–1.58 Å
P ×4 at 0.3962 0.5027 0.5057; neighbours 4 O at 1.51–1.59 Å
O ×4 at 0.5996 0.1592 0.0523; neighbours 1 P at 1.51 Å, 1 Mg at 2.01 Å
O ×4 at 0.4062 0.3043 0.4617; neighbours 1 P at 1.59 Å, 1 Sb at 1.99 Å, 1 Mg at 2.48 Å
O ×4 at 0.8332 0.8894 0.1684; neighbours 1 P at 1.58 Å, 1 Sb at 2.01 Å
O ×4 at 0.8659 0.4421 0.6532; neighbours 2 Sb at 1.96–1.99 Å, 1 Mg at 2.28 Å
O ×4 at 0.5969 0.5103 0.5529; neighbours 1 P at 1.55 Å, 1 Mg at 2.07 Å, 1 Sb at 2.20 Å
O ×4 at 0.0783 0.0501 0.0769; neighbours 1 P at 1.49 Å, 1 Mg at 2.03 Å
O ×4 at 0.1300 0.7391 0.3247; neighbours 1 P at 1.55 Å, 1 Sb at 1.99 Å
O ×4 at 0.6641 0.4742 0.7877; neighbours 1 P at 1.53 Å, 1 Sb at 2.16 Å
O ×4 at 0.7099 0.0038 0.4439; neighbours 1 P at 1.51 Å, 1 Mg at 2.00 Å
Volume 201.2 Å³ per formula unit, formation energy -3087 kJ/mol

### MgSb3P3O13
Space group P2_1 (No. 4), 40 atoms in the conventional cell
Cell: a = 7.529 Å, b = 8.166 Å, c = 9.893 Å, β = 104.97 °
Mg ×2 at 0.0290 0.6186 0.2226; neighbours 4 O at 1.92–2.03 Å
Sb ×2 at 0.8510 0.1116 0.1807; neighbours 4 O at 1.94–2.30 Å
Sb ×2 at 0.3090 0.0966 0.4145; neighbours 3 O at 1.95 Å
Sb ×2 at 0.5775 0.4974 0.9749; neighbours 4 O at 1.95–2.40 Å
P ×2 at 0.7212 0.2465 0.4596; neighbours 4 O at 1.49–1.56 Å
P ×2 at 0.3145 0.2886 0.7115; neighbours 4 O at 1.51–1.55 Å
P ×2 at 0.8526 0.8106 0.9495; neighbours 4 O at 1.52–1.56 Å
O ×2 at 0.9047 0.9015 0.8308; neighbours 1 P at 1.52 Å, 1 Mg at 1.95 Å
O ×2 at 0.1812 0.7101 0.3917; neighbours 1 P at 1.49 Å, 1 Mg at 1.92 Å
O ×2 at 0.3505 0.2558 0.5671; neighbours 1 P at 1.54 Å, 1 Sb at 1.96 Å
O ×2 at 0.7490 0.6504 0.8895; neighbours 1 P at 1.56 Å, 1 Sb at 2.12 Å
O ×2 at 0.1519 0.7488 0.6381; neighbours 1 P at 1.52 Å, 1 Sb at 2.12 Å
O ×2 at 0.4053 0.6701 0.8919; neighbours 2 Sb at 1.94 Å
O ×2 at 0.5620 0.1231 0.4022; neighbours 1 P at 1.56 Å, 1 Sb at 1.95 Å
O ×2 at 0.2351 0.1415 0.7672; neighbours 1 P at 1.51 Å, 1 Mg at 2.03 Å
O ×2 at 0.0228 0.7669 0.0656; neighbours 1 P at 1.53 Å, 1 Mg at 1.96 Å
O ×2 at 0.2743 0.4188 0.9861; neighbours 1 P at 1.55 Å, 2 Sb at 2.30–2.40 Å
O ×2 at 0.3756 0.9173 0.5509; neighbours 1 P at 1.56 Å, 1 Sb at 1.97 Å
O ×2 at 0.1748 0.4299 0.6893; neighbours 1 P at 1.54 Å, 1 Sb at 2.01 Å
O ×2 at 0.4969 0.8457 0.1960; neighbours 1 P at 1.55 Å, 1 Sb at 2.05 Å
Volume 293.8 Å³ per formula unit, formation energy -4233 kJ/mol


# Relaxed crystal structures (±0.03 eV/atom)

MgTiSbP3O12
Space group R3c (No. 161), 108 atoms in the conventional cell
Cell: a = 8.773 Å, c = 19.370 Å
Mg ×6 at 0.3333 0.6667 0.6615; neighbours 6 O at 2.09–2.14 Å
Ti ×6 at 0.3333 0.6667 0.8166; neighbours 6 O at 1.88–2.10 Å
Sb ×6 at 0.3333 0.6667 0.0026; neighbours 6 O at 2.12–2.24 Å
P ×18 at 0.9840 0.3306 0.0848; neighbours 4 O at 1.49–1.57 Å
O ×18 at 0.0772 0.6628 0.9894; neighbours 1 P at 1.49 Å, 1 Sb at 2.24 Å
O ×18 at 0.9983 0.1650 0.0720; neighbours 1 P at 1.54 Å, 1 Mg at 2.09 Å, 1 Ti at 2.10 Å
O ×18 at 0.1666 0.4984 0.0814; neighbours 1 P at 1.54 Å, 1 Sb at 2.12 Å, 1 Mg at 2.14 Å
O ×18 at 0.3380 0.4799 0.8622; neighbours 1 P at 1.57 Å, 1 Ti at 1.88 Å
Volume 215.2 Å³ per formula unit, formation energy -2.547 eV/atom

MgV4Sb2P6O24
Space group C2 (No. 5), 74 atoms in the conventional cell
Cell: a = 15.070 Å, b = 8.688 Å, c = 8.747 Å, β = 123.67 °
Mg ×2 at 0.0000 0.8569 0.5000; neighbours 6 O at 2.11–2.13 Å
V ×4 at 0.1052 0.7479 0.3140; neighbours 6 O at 2.06–2.23 Å
V ×4 at 0.0973 0.2573 0.7971; neighbours 6 O at 1.87–2.14 Å
Sb ×4 at 0.7732 0.2413 0.7908; neighbours 3 O at 2.10–2.15 Å
P ×2 at 0.0000 0.5428 0.5000; neighbours 4 O at 1.51–1.55 Å
P ×4 at 0.1442 0.1106 0.4999; neighbours 4 O at 1.52–1.56 Å
P ×4 at 0.1438 0.8956 0.9750; neighbours 4 O at 1.48–1.59 Å
P ×2 at 0.0000 0.4560 0.0000; neighbours 4 O at 1.48–1.60 Å
O ×4 at 0.9390 0.5406 0.8237; neighbours 1 P at 1.48 Å, 1 V at 2.06 Å
O ×4 at 0.0522 0.8537 0.7816; neighbours 1 P at 1.52 Å, 1 Mg at 2.13 Å, 1 V at 2.23 Å
O ×4 at 0.0830 0.6556 0.5121; neighbours 1 P at 1.55 Å, 1 V at 2.10 Å, 1 Mg at 2.12 Å
O ×4 at 0.8640 0.8454 0.8713; neighbours 1 P at 1.48 Å, 1 V at 2.10 Å
O ×4 at 0.9427 0.4501 0.3248; neighbours 1 P at 1.51 Å, 1 V at 1.90 Å
O ×4 at 0.1368 0.9327 0.5128; neighbours 1 P at 1.56 Å, 1 Mg at 2.11 Å, 1 V at 2.22 Å
O ×4 at 0.2413 0.1568 0.4999; neighbours 1 P at 1.52 Å, 1 V at 2.11 Å
O ×4 at 0.2468 0.8327 0.9904; neighbours 1 P at 1.58 Å, 1 V at 2.14 Å, 1 Sb at 2.15 Å
O ×4 at 0.0449 0.1680 0.3233; neighbours 1 P at 1.52 Å, 1 V at 1.95 Å
O ×4 at 0.1589 0.0776 0.9902; neighbours 1 P at 1.59 Å, 1 V at 2.10 Å, 1 Sb at 2.14 Å
O ×4 at 0.8478 0.1710 0.3294; neighbours 1 P at 1.52 Å, 1 V at 1.87 Å
O ×4 at 0.0820 0.3391 0.0010; neighbours 1 P at 1.60 Å, 1 V at 2.05 Å, 1 Sb at 2.10 Å
Volume 476.6 Å³ per formula unit, formation energy -2.370 eV/atom

MgSn2P2O9
Space group Pna2_1 (No. 33), 56 atoms in the conventional cell
Cell: a = 18.086 Å, b = 6.583 Å, c = 6.395 Å
Mg ×4 at 0.6910 0.4645 0.2271; neighbours 5 O at 1.92–2.18 Å
Sn ×4 at 0.6087 0.8817 0.2531; neighbours 6 O at 1.98–2.28 Å
Sn ×4 at 0.4360 0.5768 0.0492; neighbours 4 O at 2.09–2.82 Å
P ×4 at 0.5659 0.8949 0.7503; neighbours 4 O at 1.52–1.54 Å
P ×4 at 0.7605 0.9762 0.2402; neighbours 4 O at 1.49–1.58 Å
O ×4 at 0.1928 0.0134 0.5420; neighbours 1 P at 1.52 Å, 1 Mg at 2.02 Å, 1 Sn at 2.37 Å
O ×4 at 0.3094 0.5117 0.4277; neighbours 1 P at 1.49 Å, 1 Mg at 1.92 Å
O ×4 at 0.0413 0.8259 0.7394; neighbours 1 P at 1.52 Å, 2 Sn at 2.09–2.82 Å
O ×4 at 0.5851 0.5892 0.2756; neighbours 2 Sn at 1.98–2.10 Å, 1 Mg at 2.11 Å
O ×4 at 0.7155 0.7744 0.2398; neighbours 1 P at 1.56 Å, 1 Sn at 2.06 Å, 1 Mg at 2.09 Å
O ×4 at 0.1131 0.5637 0.9438; neighbours 1 P at 1.53 Å, 1 Sn at 2.01 Å
O ×4 at 0.3847 0.0500 0.0627; neighbours 1 P at 1.54 Å, 1 Sn at 2.03 Å
O ×4 at 0.5031 0.9717 0.2587; neighbours 1 P at 1.53 Å, 1 Sn at 2.00 Å
O ×4 at 0.8050 0.6341 0.7404; neighbours 1 P at 1.58 Å, 1 Mg at 2.18 Å, 1 Sn at 2.28 Å
Volume 190.4 Å³ per formula unit, formation energy -2.320 eV/atom